## Crystal structures (computed, ±0.05 eV per atom)

### Ba14MnSb11
Space group Iba2 (No. 45), 208 atoms in the conventional cell
Cell: a = 18.293 Å, b = 23.990 Å, c = 18.291 Å
Ba ×8 at 0.3922 0.7477 0.7491; neighbours 6 Sb at 3.42–3.80 Å, 8 Ba at 3.94–4.32 Å
Ba ×8 at 0.2066 0.6706 0.6751; neighbours 6 Sb at 3.49–3.61 Å, 9 Ba at 3.97–4.94 Å
Ba ×8 at 0.0690 0.5772 0.5463; neighbours 6 Sb at 3.47–3.62 Å, 9 Ba at 3.92–4.89 Å
Ba ×8 at 0.4108 0.5929 0.8191; neighbours 6 Sb at 3.46–4.03 Å, 9 Ba at 3.94–4.94 Å, 1 Mn at 4.49 Å
Ba ×8 at 0.3749 0.7492 0.5204; neighbours 6 Sb at 3.42–4.02 Å, 1 Mn at 3.81 Å, 9 Ba at 4.10–4.89 Å
Ba ×8 at 0.5752 0.5785 0.9570; neighbours 6 Sb at 3.49–3.62 Å, 9 Ba at 3.94–4.88 Å
Ba ×8 at 0.7293 0.5010 0.1242; neighbours 6 Sb at 3.44–3.99 Å, 1 Mn at 3.80 Å, 9 Ba at 4.08–4.91 Å
Ba ×4 at 0.0000 0.5000 0.3583; neighbours 6 Sb at 3.42–3.75 Å, 8 Ba at 3.96–4.33 Å
Ba ×8 at 0.5689 0.6558 0.6571; neighbours 6 Sb at 3.46–4.11 Å, 9 Ba at 3.89–4.89 Å, 1 Mn at 4.45 Å
Ba ×8 at 0.2302 0.4981 0.3733; neighbours 7 Sb at 3.44–4.39 Å, 1 Mn at 3.77 Å, 9 Ba at 4.08–4.88 Å
Ba ×4 at 0.5000 0.5000 0.6424; neighbours 6 Sb at 3.44–3.69 Å, 8 Ba at 3.95–4.25 Å
Ba ×8 at 0.9043 0.4049 0.1811; neighbours 6 Sb at 3.46–4.14 Å, 9 Ba at 3.92–4.88 Å, 1 Mn at 4.42 Å
Ba ×8 at 0.0691 0.3439 0.3420; neighbours 6 Sb at 3.45–4.06 Å, 9 Ba at 3.96–4.91 Å, 1 Mn at 4.46 Å
Ba ×8 at 0.6239 0.2516 0.9798; neighbours 7 Sb at 3.45–4.42 Å, 1 Mn at 3.77 Å, 9 Ba at 4.06–4.91 Å
Ba ×8 at 0.2043 0.1738 0.3192; neighbours 6 Sb at 3.47–3.62 Å, 9 Ba at 3.89–4.83 Å
Mn ×8 at 0.7498 0.3750 0.9998; neighbours 4 Sb at 2.85 Å, 8 Ba at 3.77–4.49 Å
Sb ×8 at 0.2524 0.8137 0.6336; neighbours 1 Mn at 2.86 Å, 7 Ba at 3.42–3.96 Å
Sb ×8 at 0.5255 0.7041 0.8681; neighbours 8 Ba at 3.43–4.11 Å
Sb ×8 at 0.3826 0.6247 0.6327; neighbours 8 Ba at 3.49–3.69 Å
Sb ×8 at 0.2403 0.6250 0.4902; neighbours 1 Sb at 3.06 Å, 8 Ba at 3.49–3.90 Å
Sb ×8 at 0.3820 0.4533 0.7751; neighbours 8 Ba at 3.44–4.03 Å
Sb ×8 at 0.6149 0.4351 0.0027; neighbours 1 Mn at 2.86 Å, 8 Ba at 3.44–4.42 Å
Sb ×8 at 0.8782 0.3748 0.3719; neighbours 1 Sb at 3.06 Å, 8 Ba at 3.52–3.80 Å
Sb ×8 at 0.1159 0.4353 0.4975; neighbours 1 Mn at 2.85 Å, 7 Ba at 3.44–3.99 Å
Sb ×8 at 0.1167 0.4544 0.2250; neighbours 8 Ba at 3.42–4.14 Å
Sb ×8 at 0.7472 0.3159 0.8642; neighbours 1 Mn at 2.86 Å, 8 Ba at 3.45–4.39 Å
Sb ×8 at 0.0247 0.2965 0.1335; neighbours 8 Ba at 3.42–4.06 Å
Volume 1003.4 Å³ per formula unit, formation energy -31.89 eV per formula unit

### Ba2MnSe3
Space group Pnma (No. 62), 24 atoms in the conventional cell
Cell: a = 9.115 Å, b = 4.457 Å, c = 17.685 Å
Ba ×4 at 0.2585 0.7500 0.0427; neighbours 7 Se at 3.21–3.46 Å
Ba ×4 at 0.4205 0.7500 0.7864; neighbours 7 Se at 3.28–3.39 Å
Mn ×4 at 0.1267 0.2500 0.8670; neighbours 4 Se at 2.53–2.60 Å
Se ×4 at 0.1225 0.7500 0.4276; neighbours 1 Mn at 2.53 Å, 5 Ba at 3.21–3.37 Å
Se ×4 at 0.9961 0.7500 0.9012; neighbours 2 Mn at 2.60 Å, 4 Ba at 3.37–3.46 Å
Se ×4 at 0.1836 0.2500 0.7264; neighbours 1 Mn at 2.54 Å, 5 Ba at 3.28 Å
Volume 179.6 Å³ per formula unit, formation energy -11.71 eV per formula unit

### Ba3MnUSe6
Space group R-3c (No. 167), 66 atoms in the conventional cell
Cell: a = 12.455 Å, c = 14.169 Å
Ba ×18 at 0.7174 0.0508 0.4167; neighbours 8 Se at 3.26–3.40 Å
U ×6 at 0.0000 0.0000 0.2500; neighbours 6 Se at 2.84 Å
Mn ×6 at 0.0000 0.0000 0.5000; neighbours 6 Se at 2.72 Å
Se ×36 at 0.0279 0.1846 0.3816; neighbours 1 Mn at 2.72 Å, 1 U at 2.84 Å, 4 Ba at 3.26–3.40 Å
Volume 317.3 Å³ per formula unit, formation energy -21.61 eV per formula unit
Same arrangement of atoms: Ca3FeRhO6, LiSr3RuO6, Sr3NiPtO6, Ba3GdInS6